Lowest-energy products of mixtures of solids, 0 K (computed)

TmN + GdN: no products of lower energy found
Pr2O3 + Sm2O3: no products of lower energy found
BaF2 + XeF2: no products of lower energy found
RuBr3 + SnBr4: no products of lower energy found
PBr3 + Ac -> P + AcBr3   −762 ± 10 kJ/mol
3 MgBr2 + 2 Gd -> 3 Mg + 2 GdBr3   −85 ± 20 kJ/mol
PCl5 + KCl: no products of lower energy found
Zn3N2 + BN: no products of lower energy found


Crystal structure (±5 kJ/mol per atom)

NaTm3
Space group Fm-3m (No. 225), 16 atoms in the conventional cell
Cell: a = 7.864 Å
Na ×4 at 0.0000 0.5000 0.5000; neighbours 14 Tm at 3.41–3.93 Å
Tm ×8 at 0.2500 0.2500 0.2500; neighbours 10 Tm at 3.41–3.93 Å, 4 Na at 3.41 Å
Tm ×4 at 0.0000 0.5000 0.0000; neighbours 8 Tm at 3.41 Å, 6 Na at 3.93 Å
Volume 121.6 Å³ per formula unit, formation energy 128 kJ/mol
Same arrangement of atoms: Ca3Pm, PrCd3, FeNi3, IrTl3


Polymorphs of Na3TmTi2Nb2O12 (±13 kJ/mol)

a) P1, 224.5 Å³ per formula unit, relative energy 12.0 kJ/mol
   Na: 9 to 10 O at 2.27–3.05 Å
   Tm: 8 O at 2.26–2.44 Å
   Ti: 6 O at 1.81–2.14 Å
   Nb: 6 O at 1.85–2.15 Å
   O: 1 Nb at 1.85–2.15 Å, 1 Ti at 1.81–2.14 Å, 1 to 4 Na at 2.27–3.05 Å, 0 to 1 Tm at 2.26–2.44 Å

b) Pmc2_1, 225.1 Å³ per formula unit, relative energy 0.0 kJ/mol
   Na: 9 O at 2.29–3.00 Å
   Tm: 9 O at 2.27–3.19 Å
   Ti: 6 O at 1.82–2.20 Å
   Nb: 6 O at 1.87–2.09 Å
   O: 0 to 2 Ti at 1.82–2.20 Å, 0 to 3 Tm at 2.27–3.19 Å, 0 to 2 Nb at 1.87–2.09 Å, 0 to 3 Na at 2.29–3.00 Å


Polymorphs of Ba2MgTmNbO6 (±7 kJ/mol)

a) R3m, 170.8 Å³ per formula unit, energy above the lowest 219.2 kJ/mol
   Ba: 9 O at 2.51–3.02 Å
   Tm: 6 O at 2.25–2.47 Å
   Mg: 3 O at 1.94 Å
   Nb: 6 O at 1.95–2.25 Å
   O: 1 Nb at 1.95–2.25 Å, 1 Tm at 2.25–2.47 Å, 3 Ba at 2.51–3.02 Å, 0 to 1 Mg at 1.94 Å
b) Immm, 165.0 Å³ per formula unit, energy above the lowest 216.2 kJ/mol
   Ba: 12 O at 2.86–3.46 Å
   Tm: 6 O at 2.15–2.38 Å
   Mg: 4 O at 1.98 Å
   Nb: 6 O at 2.11–2.19 Å
   O: 0 to 1 Mg at 1.98 Å, 1 Nb at 2.11–2.19 Å, 1 Tm at 2.15–2.38 Å, 4 Ba at 2.86–3.46 Å
c) P1, 163.4 Å³ per formula unit, energy above the lowest 0.0 kJ/mol
   Ba: 9 O at 2.66–3.33 Å
   Tm: 6 O at 2.17–2.34 Å
   Mg: 5 O at 2.07–2.22 Å
   Nb: 6 O at 2.04–2.23 Å
   O: 1 Nb at 2.04–2.23 Å, 1 Tm at 2.17–2.34 Å, 0 to 1 Mg at 2.07–2.22 Å, 3 Ba at 2.66–3.33 Å